Mixtures of solids and their lowest-energy products at 0 K (computed, machine-learned potential)

CoBr2 + Sr ⟶ Co + SrBr2   -507 ± 8 kJ/mol
Tm2Te3 + 2 Hf ⟶ Hf2Te + 2 TmTe   -13 ± 30 kJ/mol